Isostructural MCO4, M = La, Pr, Nd and Sm, Pnma (No. 62) (calculated, machine-learned potential, ±0.03 eV per atom)

compound  a (Å)  b (Å)  c (Å)  volume per formula unit (Å³)  M–O distance (Å)  formation energy from the elements (eV per formula unit)
LaCO4     7.565  5.037  8.050  76.7                          2.48              -13.62
PrCO4     7.341  4.961  8.029  73.1                          2.38              -13.45
NdCO4     7.300  4.933  8.054  72.5                          2.37              -13.48
SmCO4     7.204  4.884  8.070  71.0                          2.34              -13.43

---

Isostructural G4CO4, G = Na, K and Rb, P-43m (No. 215) (±3 kJ/mol per atom)

| compound | a (Å) | volume per formula unit (Å³) | G–O distance (Å) | energy of formation (kJ/mol) |
| --- | --- | --- | --- | --- |
| Na4CO4 | 4.628 | 99.1 | 2.24 | -1285 |
| K4CO4 | 5.200 | 140.6 | 2.51 | -1256 |
| Rb4CO4 | 5.538 | 169.8 | 2.62 | -1230 |

---

Isostructural XCO3, X = Mn, Fe, Co, Ni and Zn, R-3c (No. 167) (±0.03 eV/atom)

compound  a (Å)  c (Å)   volume per formula unit (Å³)  formation energy (eV/atom)
MnCO3     4.763  15.509  50.8                          -1.890
FeCO3     4.665  15.229  47.8                          -1.593
CoCO3     4.641  14.830  46.1                          -1.524
NiCO3     4.580  14.597  44.2                          -1.517
ZnCO3     4.636  14.905  46.2                          -1.719